## Mg14NiCO16 polymorphs (computed, machine-learned potential, ±20 kJ/mol)

A) P4mm, 298.4 Å³ per formula unit, energy above the lowest 10.5 kJ/mol; a = 8.497 Å, c = 4.133 Å
   Mg: 6 O at 2.00–2.32 Å
   Ni: 6 O at 2.07–2.11 Å
   C: 1 O at 1.21 Å
   O: 4 to 6 Mg at 2.00–2.32 Å, 0 to 2 Ni at 2.07–2.11 Å, 0 to 1 C at 1.21 Å

B) Pmm2, 298.3 Å³ per formula unit, energy above the lowest 0.0 kJ/mol; a = 8.486 Å, b = 8.502 Å, c = 4.134 Å
   Mg: 6 O at 2.00–2.32 Å
   Ni: 6 O at 2.01–2.15 Å
   C: 1 O at 1.21 Å
   O: 4 to 6 Mg at 2.00–2.32 Å, 0 to 2 Ni at 2.01–2.15 Å, 0 to 1 C at 1.21 Å

---

## Relaxed crystal structures (±1.2 kcal/mol per atom)

### Li12Co3NiC4P4O28
Space group Pm (No. 6), 52 atoms in the conventional cell
Cell: a = 8.335 Å, b = 6.325 Å, c = 9.783 Å, β = 95.98 °
Li ×1 at 0.8965 0.5000 0.3990
Li ×1 at 0.8958 0.5000 0.8973
Li ×2 at 0.7277 0.7336 0.1330
Li ×2 at 0.7282 0.7350 0.6333
Li ×2 at 0.2711 0.2333 0.3688
Li ×2 at 0.2734 0.2337 0.8658
Li ×1 at 0.1038 0.0000 0.1013
Li ×1 at 0.1040 0.0000 0.6019
Co ×1 at 0.6669 0.0000 0.3935
Co ×1 at 0.6677 0.0000 0.8929
Co ×1 at 0.3316 0.5000 0.1074
Ni ×1 at 0.3320 0.5000 0.6045
P ×1 at 0.5884 0.5000 0.3677
P ×1 at 0.5883 0.5000 0.8648
P ×1 at 0.4103 0.0000 0.1340
P ×1 at 0.4106 0.0000 0.6348
C ×1 at 0.9599 0.0000 0.3376
C ×1 at 0.9607 0.0000 0.8374
C ×1 at 0.0386 0.5000 0.1624
C ×1 at 0.0433 0.5000 0.6613
O ×1 at 0.9320 0.0000 0.4633
O ×1 at 0.8949 0.5000 0.1983
O ×1 at 0.9319 0.0000 0.9629
O ×1 at 0.8364 0.0000 0.2456
O ×1 at 0.8995 0.5000 0.6967
O ×1 at 0.8377 0.0000 0.7449
O ×2 at 0.6946 0.6880 0.4208
O ×2 at 0.6953 0.6879 0.9171
O ×1 at 0.5759 0.0000 0.0823
O ×1 at 0.5664 0.5000 0.2090
O ×1 at 0.5762 0.0000 0.5833
O ×1 at 0.5641 0.5000 0.7060
O ×1 at 0.4322 0.0000 0.2927
O ×1 at 0.4226 0.5000 0.4192
O ×1 at 0.4325 0.0000 0.7935
O ×1 at 0.4243 0.5000 0.9188
O ×2 at 0.3044 0.8119 0.0807
O ×2 at 0.3050 0.1884 0.5815
O ×1 at 0.1620 0.5000 0.2545
O ×1 at 0.1035 0.0000 0.3018
O ×1 at 0.1669 0.5000 0.7530
O ×1 at 0.0665 0.5000 0.0367
O ×1 at 0.1045 0.0000 0.8022
O ×1 at 0.0721 0.5000 0.5356
Volume 513.0 Å³ per formula unit, formation energy -2635 kcal/mol

---

### Ba2ZnOsO6
Space group Fm-3m (No. 225), 40 atoms in the conventional cell
Cell: a = 8.056 Å
Ba ×8 at 0.2500 0.7500 0.2500
Zn ×4 at 0.0000 0.0000 0.0000
Os ×4 at 0.0000 0.5000 0.0000
O ×24 at 0.7388 0.0000 0.0000
Volume 130.7 Å³ per formula unit, formation energy -500 kcal/mol

---

### Ta2Co21B6
Space group Fm-3m (No. 225), 116 atoms in the conventional cell
Cell: a = 10.472 Å
Ta ×8 at 0.7500 0.7500 0.7500
Co ×4 at 0.0000 0.0000 0.0000
Co ×32 at 0.3836 0.8836 0.1164
Co ×48 at 0.6699 0.6699 0.0000
B ×24 at 0.5000 0.5000 0.7256
Volume 287.1 Å³ per formula unit, formation energy -171 kcal/mol

---

### LaFeReO6
Space group Pc (No. 7), 18 atoms in the conventional cell
Cell: a = 5.433 Å, b = 5.443 Å, c = 9.399 Å, β = 125.34 °
La ×2 at 0.2431 0.7741 0.2488
Fe ×2 at 0.9973 0.2530 0.9996
Re ×2 at 0.4979 0.2559 0.4991
O ×2 at 0.3058 0.7536 0.7569
O ×2 at 0.2134 0.9739 0.9743
O ×2 at 0.7516 0.9911 0.5269
O ×2 at 0.6821 0.2567 0.7432
O ×2 at 0.7965 0.4709 0.5310
O ×2 at 0.2520 0.4795 0.9704
Volume 113.4 Å³ per formula unit, formation energy -454 kcal/mol

---

## Ca3Ni2N4 polymorphs (±6 kJ/mol)

1) C2/c, 116.4 Å³ per formula unit, energy above the lowest 0.0 kJ/mol; a = 10.450 Å, b = 8.298 Å, c = 5.371 Å, β = 91.9 °
   Ca (0.622, 0.366, 0.549): 6 N at 2.43–2.85 Å
   Ca (0.500, 0.096, 0.250): 6 N at 2.41–2.59 Å
   Ni (0.294, 0.872, 0.084): 4 N at 1.90–1.98 Å
   N (0.616, 0.326, 0.022): 2 Ni at 1.92–1.98 Å, 5 Ca at 2.52–2.85 Å
   N (0.338, 0.927, 0.421): 2 Ni at 1.90–1.95 Å, 4 Ca at 2.41–2.47 Å

2) Pnna, 119.1 Å³ per formula unit, energy above the lowest 3.8 kJ/mol; a = 5.674 Å, b = 9.636 Å, c = 8.715 Å
   Ca (0.608, 0.655, 0.413): 6 N at 2.32–3.08 Å
   Ca (0.750, 0.000, 0.401): 6 N at 2.52–2.57 Å
   Ni (0.750, 0.000, 0.733): 4 N at 1.87–1.92 Å
   Ni (0.650, 0.750, 0.750): 4 N at 1.91–2.00 Å
   N (0.885, 0.853, 0.623): 2 Ni at 1.87–2.00 Å, 5 Ca at 2.32–3.08 Å
   N (0.488, 0.909, 0.828): 2 Ni at 1.91 Å, 4 Ca at 2.36–2.57 Å

---

## CaNi2O5 polymorphs (±1.2 kcal/mol)

1) Pmmn, 102.2 Å³ per formula unit, energy above the lowest 0.0 kcal/mol; a = 3.621 Å, b = 10.408 Å, c = 5.422 Å; origin choice 2
   Ca (0.250, 0.750, 0.441): 8 O at 2.29–2.64 Å
   Ni (0.750, 0.600, 0.014): 5 O at 1.81–1.95 Å
   O (0.250, 0.250, 0.817): 2 Ni at 1.81 Å, 2 Ca at 2.29 Å
   O (0.250, 0.569, 0.101): 3 Ni at 1.87–1.90 Å, 1 Ca at 2.64 Å
   O (0.750, 0.822, 0.688): 1 O at 1.49 Å, 1 Ni at 1.95 Å, 2 Ca at 2.37 Å
2) Cmcm, 120.7 Å³ per formula unit, energy above the lowest 21.1 kcal/mol; a = 3.844 Å, b = 11.911 Å, c = 10.544 Å
   Ca (0.000, 0.420, 0.250): 6 O at 2.14–2.41 Å
   Ni (0.500, 0.258, 0.098): 5 O at 1.87–1.98 Å
   O (0.000, 0.160, 0.750): 2 Ni at 1.87 Å, 2 Ca at 2.14 Å
   O (0.500, 0.208, 0.572): 3 Ni at 1.89–1.98 Å, 1 Ca at 2.41 Å
   O (0.500, 0.112, 0.186): 1 O at 1.35 Å, 1 Ni at 1.97 Å, 1 Ca at 2.38 Å

---

## CaNiO3 polymorphs (±0.8 kcal/mol)

1) P6_322, 61.0 Å³ per formula unit, energy above the lowest 0.0 kcal/mol; a = 5.384 Å, c = 4.858 Å
   Ca (0.667, 0.333, 0.250): 6 O at 2.35 Å
   Ni (0.000, 0.000, 0.750): 6 O at 1.87 Å
   O (0.000, 0.736, 0.500): 2 Ni at 1.87 Å, 2 Ca at 2.35 Å
2) Pnma, 50.6 Å³ per formula unit, energy above the lowest 13.1 kcal/mol; a = 5.277 Å, b = 7.364 Å, c = 5.210 Å
   Ca (0.052, 0.750, 0.489): 10 O at 2.27–3.03 Å
   Ni (0.000, 0.500, 0.000): 6 O at 1.89–1.91 Å
   O (0.515, 0.250, 0.419): 2 Ni at 1.89 Å, 4 Ca at 2.27–3.03 Å
   O (0.294, 0.959, 0.203): 2 Ni at 1.90 Å, 3 Ca at 2.29–2.55 Å

---

## CaNi4S8 polymorphs (±7 meV/atom)

A) R-3m, 255.8 Å³ per formula unit, energy above the lowest 0 meV/atom; a = 6.740 Å, c = 19.506 Å
   Ca (0.333, 0.667, 0.167): 6 S at 2.79 Å
   Ni (0.000, 0.500, 0.000): 6 S at 2.27 Å
   Ni (0.667, 0.333, 0.333): 6 S at 2.33 Å
   S (0.660, 0.830, 0.062): 3 Ni at 2.28–2.33 Å, 1 Ca at 2.79 Å
   S (0.667, 0.333, 0.060): 3 Ni at 2.27 Å

B) R-3m, 237.0 Å³ per formula unit, energy above the lowest 51 meV/atom; a = 6.969 Å, c = 16.904 Å
   Ca (0.333, 0.667, 0.667): 6 S at 2.63 Å
   Ni (0.667, 0.333, 0.833): 6 S at 2.30 Å
   Ni (0.833, 0.667, 0.667): 6 S at 2.31 Å
   S (0.957, 0.479, 0.745): 3 Ni at 2.30 Å, 1 Ca at 2.63 Å
   S (0.667, 0.333, 0.598): 3 Ni at 2.32 Å

---

## CaMg6Ni polymorphs (±1.2 kcal/mol)

1) Amm2, 183.5 Å³ per formula unit, relative energy 1.0 kcal/mol
   Ca: 2 Ni at 3.16 Å, 10 Mg at 3.19–3.48 Å
   Mg: 1 Ni at 2.65 Å, 8 Mg at 3.01–3.37 Å, 2 Ca at 3.43–3.48 Å
   Mg: 6 Mg at 2.87–3.15 Å, 2 Ni at 2.87 Å, 2 Ca at 3.22 Å
   Mg: 8 Mg at 3.06–3.15 Å, 2 Ca at 3.19 Å
   Mg: 8 Mg at 3.06–3.37 Å
   Ni: 6 Mg at 2.65–2.87 Å, 2 Ca at 3.16 Å
2) Amm2, 181.6 Å³ per formula unit, relative energy 0.0 kcal/mol
   Ca: 10 Mg at 3.11–3.75 Å, 2 Ni at 3.22 Å
   Mg: 2 Ni at 2.89 Å, 7 Mg at 2.91–3.18 Å, 2 Ca at 3.11–3.75 Å
   Mg: 8 Mg at 3.07–3.18 Å, 2 Ca at 3.15 Å
   Mg: 1 Ni at 2.68 Å, 8 Mg at 2.91–3.48 Å, 2 Ca at 3.37 Å
   Mg: 10 Mg at 3.11–3.48 Å, 2 Ni at 3.19 Å
   Ni: 8 Mg at 2.68–3.19 Å, 2 Ca at 3.22 Å

---

## CaNiO2 polymorphs (±7 meV/atom)

a) P2_1/m, 44.5 Å³ per formula unit, energy above the lowest 0 meV/atom
   Ca: 6 O at 2.28–2.35 Å
   Ca: 6 O at 2.23–2.43 Å
   Ni: 6 O at 2.02–2.23 Å
   Ni: 6 O at 2.11–2.22 Å
   O: 3 Ni at 2.11–2.14 Å, 3 Ca at 2.31–2.35 Å
   O: 5 Ni at 2.02–2.23 Å, 1 Ca at 2.23 Å
   O: 1 Ni at 2.20 Å, 5 Ca at 2.28–2.43 Å
   O: 3 Ni at 2.14 Å, 3 Ca at 2.31–2.32 Å

b) P2_1/m, 49.2 Å³ per formula unit, energy above the lowest 186 meV/atom
   Ca: 6 O at 2.24–2.48 Å
   Ca: 5 O at 2.17–2.40 Å
   Ni: 4 O at 1.89–1.99 Å
   Ni: 6 O at 2.02–2.27 Å
   O: 3 Ni at 1.89–2.02 Å, 1 Ca at 2.24 Å
   O: 3 Ni at 2.03–2.07 Å, 2 Ca at 2.17 Å
   O: 2 Ni at 1.99 Å, 4 Ca at 2.40–2.48 Å
   O: 2 Ni at 2.27 Å, 4 Ca at 2.28–2.46 Å

c) P2_1/m, 52.5 Å³ per formula unit, energy above the lowest 132 meV/atom
   Ca: 6 O at 2.25–2.38 Å
   Ca: 5 O at 2.23–2.37 Å
   Ni: 5 O at 2.03–2.13 Å
   Ni: 6 O at 2.06–2.34 Å
   O: 3 Ni at 2.13–2.34 Å, 3 Ca at 2.34–2.37 Å
   O: 2 Ni at 2.12 Å, 3 Ca at 2.23–2.25 Å
   O: 2 Ni at 2.04 Å, 3 Ca at 2.30–2.38 Å
   O: 4 Ni at 2.03–2.13 Å, 2 Ca at 2.37 Å